# Na2CeO3 polymorphs (computed, from a machine-learned potential, ±7 meV/atom)

a) P4/mmm, 94.8 Å³ per formula unit, relative energy 207 meV/atom
   Na: 4 O at 2.26–2.32 Å
   Ce: 6 O at 2.26–2.32 Å
   O: 2 Ce at 2.26–2.32 Å, 2 to 4 Na at 2.26–2.32 Å
b) C2/c, 84.2 Å³ per formula unit, relative energy 16 meV/atom
   Na: 6 O at 2.38–2.66 Å
   Ce: 6 O at 2.08–2.36 Å
   O: 1 to 3 Ce at 2.08–2.36 Å, 3 to 5 Na at 2.38–2.66 Å
c) C2/c, 84.4 Å³ per formula unit, relative energy 0 meV/atom
   Na: 6 O at 2.38–2.62 Å
   Ce: 6 O at 2.24–2.27 Å
   O: 2 Ce at 2.24–2.27 Å, 4 Na at 2.38–2.62 Å


# Crystal structures (±0.05 eV/atom)

NaCe3
Space group Pm-3m (No. 221), 4 atoms in the conventional cell
Cell: a = 5.156 Å
Na ×1 at 0.5000 0.5000 0.5000; neighbours 12 Ce at 3.65 Å
Ce ×3 at 0.5000 0.0000 0.0000; neighbours 4 Na at 3.65 Å, 8 Ce at 3.65 Å
Volume 137.1 Å³ per formula unit, formation energy 0.305 eV/atom

KNiAsO4
Space group R-3 (No. 148), 42 atoms in the conventional cell
Cell: a = 4.959 Å, c = 28.502 Å
K ×6 at 0.6667 0.3333 0.0443; neighbours 7 O at 2.62–2.86 Å
Ni ×6 at 0.0000 0.0000 0.1652; neighbours 6 O at 2.05 Å
As ×6 at 0.3333 0.6667 0.2274; neighbours 4 O at 1.66–1.70 Å
O ×6 at 0.3333 0.6667 0.0476; neighbours 1 As at 1.66 Å, 4 K at 2.62–2.86 Å
O ×18 at 0.6614 0.9889 0.2084; neighbours 1 As at 1.70 Å, 2 Ni at 2.05 Å, 1 K at 2.83 Å
Volume 101.2 Å³ per formula unit, formation energy -1.718 eV/atom

Ba3La2Ti2Nb2O15
Space group P-3m1 (No. 164), 24 atoms in the conventional cell
Cell: a = 5.633 Å, c = 11.502 Å
Ba ×2 at 0.6667 0.3333 0.5775; neighbours 12 O at 2.75–3.09 Å
Ba ×1 at 0.0000 0.0000 0.0000; neighbours 12 O at 2.76–2.82 Å
La ×2 at 0.6667 0.3333 0.2103; neighbours 12 O at 2.53–2.91 Å
Ti ×2 at 0.6667 0.3333 0.9014; neighbours 6 O at 1.94–1.98 Å
Nb ×2 at 0.0000 0.0000 0.3095; neighbours 6 O at 1.86–2.12 Å
O ×6 at 0.3422 0.1711 0.3815; neighbours 1 Nb at 1.86 Å, 1 La at 2.53 Å, 3 Ba at 2.75–2.86 Å
O ×6 at 0.3376 0.1688 0.8071; neighbours 1 Ti at 1.94 Å, 1 Nb at 2.12 Å, 2 Ba at 2.76–3.09 Å, 2 La at 2.82 Å
O ×3 at 0.5000 0.0000 0.0000; neighbours 2 Ti at 1.98 Å, 2 Ba at 2.82 Å, 2 La at 2.91 Å
Volume 316.1 Å³ per formula unit, formation energy -3.405 eV/atom

CoSO5
Space group C2/c (No. 15), 28 atoms in the conventional cell
Cell: a = 6.326 Å, b = 7.671 Å, c = 6.598 Å, β = 115.42 °
Co ×4 at 0.0000 0.0000 0.5000; neighbours 6 O at 1.80–1.91 Å
S ×4 at 0.5000 0.8275 0.2500; neighbours 4 O at 1.47 Å
O ×4 at 0.0000 0.9068 0.2500; neighbours 2 Co at 1.80 Å
O ×8 at 0.6119 0.7196 0.1386; neighbours 1 S at 1.47 Å, 1 Co at 1.90 Å
O ×8 at 0.6803 0.9396 0.4159; neighbours 1 S at 1.47 Å, 1 Co at 1.91 Å
Volume 72.3 Å³ per formula unit, formation energy -1.128 eV/atom

Li6Sr17Hg9
Space group Im-3m (No. 229), 128 atoms in the conventional cell
Cell: a = 16.410 Å
Sr ×2 at 0.0000 0.0000 0.0000; neighbours 12 Li at 3.44 Å, 6 Hg at 3.76 Å
Sr ×48 at 0.3698 0.6302 0.8186; neighbours 4 Hg at 3.36–3.47 Å, 2 Li at 3.53 Å, 9 Sr at 4.11–4.37 Å
Sr ×6 at 0.5000 0.5000 0.0000; neighbours 12 Sr at 4.10–4.24 Å
Sr ×12 at 0.5000 0.7500 0.0000; neighbours 4 Hg at 3.44 Å, 10 Sr at 4.10–4.16 Å
Li ×24 at 0.1482 0.8518 0.0000; neighbours 2 Hg at 2.77 Å, 5 Sr at 3.44–3.53 Å
Hg ×12 at 0.5000 0.5000 0.7294; neighbours 4 Li at 2.77 Å, 5 Sr at 3.36–3.76 Å
Hg ×24 at 0.2950 0.7050 0.0000; neighbours 8 Sr at 3.44–3.47 Å
Volume 1104.7 Å³ per formula unit, formation energy -0.350 eV/atom

Cr6AlSi
Space group Pm-3 (No. 200), 8 atoms in the conventional cell
Cell: a = 4.580 Å
Al ×1 at 0.5000 0.5000 0.5000; neighbours 12 Cr at 2.57 Å
Cr ×6 at 0.0000 0.5000 0.7536; neighbours 10 Cr at 2.26–2.81 Å, 2 Si at 2.55 Å, 2 Al at 2.57 Å
Si ×1 at 0.0000 0.0000 0.0000; neighbours 12 Cr at 2.55 Å
Volume 96.1 Å³ per formula unit, formation energy -0.176 eV/atom


# NaCeS2 polymorphs (±7 meV/atom)

1) I4_1/amd, 96.8 Å³ per formula unit, relative energy 11 meV/atom
   Na: 6 S at 2.86–3.10 Å
   Ce: 6 S at 2.83–2.86 Å
   S: 3 Ce at 2.83–2.86 Å, 3 Na at 2.86–3.10 Å
2) P4/mmm, 94.4 Å³ per formula unit, relative energy 84 meV/atom
   Na: 6 S at 2.78–2.91 Å
   Ce: 6 S at 2.78–2.91 Å
   S: 2 Na at 2.78 Å, 4 Ce at 2.91 Å
   S: 2 Ce at 2.78 Å, 4 Na at 2.91 Å
3) R-3m, 97.5 Å³ per formula unit, relative energy 0 meV/atom
   Na: 6 S at 2.95 Å
   Ce: 6 S at 2.85 Å
   S: 3 Ce at 2.85 Å, 3 Na at 2.95 Å


# Ba2MgCeNbO6 polymorphs (±1.7 kcal/mol)

A) P1, 173.1 Å³ per formula unit, relative energy 0.0 kcal/mol
   Ba: 9 O at 2.65–3.05 Å
   Ce: 6 O at 2.32–2.46 Å
   Mg: 4 O at 2.07–2.25 Å
   Nb: 6 O at 1.98–2.17 Å
   O: 1 Nb at 1.98–2.17 Å, 0 to 1 Mg at 2.07–2.25 Å, 1 Ce at 2.32–2.46 Å, 3 Ba at 2.65–3.05 Å

B) P1, 176.2 Å³ per formula unit, relative energy 18.5 kcal/mol
   Ba: 7 to 8 O at 2.64–3.49 Å
   Ce: 6 O at 2.30–2.53 Å
   Mg: 5 O at 2.01–2.11 Å
   Nb: 5 O at 1.87–2.15 Å
   O: 0 to 1 Nb at 1.87–2.15 Å, 1 Ce at 2.30–2.53 Å, 2 to 4 Ba at 2.64–3.49 Å, 0 to 1 Mg at 2.01–2.11 Å